# MnH6PNO5 polymorphs (calculated, from a machine-learned potential, ±7 meV/atom)

a) Pnma, 121.4 Å³ per formula unit, relative energy 0 meV/atom; a = 17.635 Å, b = 5.691 Å, c = 4.837 Å
   Mn: 6 O at 2.10–2.28 Å
   P: 4 O at 1.52–1.56 Å
   H: 0 to 1 N at 1.02–1.04 Å, 0 to 1 O at 0.97 Å
   N: 4 H at 1.02–1.04 Å
   O: 0 to 1 P at 1.52–1.56 Å, 0 to 2 Mn at 2.10–2.28 Å, 0 to 2 H at 0.97 Å

b) Pmn2_1, 121.5 Å³ per formula unit, relative energy 0 meV/atom; a = 5.690 Å, b = 8.824 Å, c = 4.838 Å
   Mn: 6 O at 2.10–2.28 Å
   P: 4 O at 1.52–1.56 Å
   H: 0 to 1 N at 1.02–1.04 Å, 0 to 1 O at 0.97 Å
   N: 4 H at 1.02–1.04 Å
   O: 0 to 1 P at 1.52–1.56 Å, 0 to 2 Mn at 2.10–2.28 Å, 0 to 2 H at 0.97 Å

* * *

# MnH6SO6 polymorphs (±9 kJ/mol)

a) P2_12_12_1, 128.1 Å³ per formula unit, relative energy 1.8 kJ/mol; a = 5.591 Å, b = 9.504 Å, c = 9.643 Å
   Mn: 6 O at 2.15–2.24 Å
   H: 1 O at 0.97–0.99 Å
   S: 3 O at 1.53 Å
   O: 0 to 1 S at 1.53 Å, 1 Mn at 2.15–2.24 Å, 0 to 2 H at 0.97–0.99 Å
b) P2_12_12_1, 128.3 Å³ per formula unit, relative energy 3.1 kJ/mol; a = 5.581 Å, b = 9.533 Å, c = 9.647 Å
   Mn: 6 O at 2.16–2.25 Å
   H: 1 O at 0.97–0.99 Å
   S: 3 O at 1.53 Å
   O: 0 to 2 H at 0.97–0.99 Å, 1 Mn at 2.16–2.25 Å, 0 to 1 S at 1.53 Å
c) P2_1/c, 126.3 Å³ per formula unit, relative energy 0.0 kJ/mol; a = 6.637 Å, b = 8.814 Å, c = 10.382 Å, β = 123.7 °
   Mn: 6 O at 2.14–2.29 Å
   H: 1 O at 0.98 Å
   S: 3 O at 1.52–1.55 Å
   O: 0 to 1 S at 1.52–1.55 Å, 1 Mn at 2.14–2.29 Å, 0 to 2 H at 0.98 Å

* * *

# MnH7C3NO6 polymorphs (±3 kcal/mol)

a) Pna2_1, 169.1 Å³ per formula unit, energy above the lowest 0.0 kcal/mol; a = 6.803 Å, b = 9.354 Å, c = 10.631 Å
   Mn: 6 O at 2.17–2.20 Å
   H: 0 to 1 C at 1.10 Å, 0 to 1 N at 1.02 Å
   C: 1 H at 1.10 Å, 2 O at 1.24–1.27 Å
   N: 4 H at 1.02 Å
   O: 1 C at 1.24–1.27 Å, 1 Mn at 2.17–2.20 Å
b) C2, 196.5 Å³ per formula unit, energy above the lowest 2.1 kcal/mol; a = 12.363 Å, b = 7.441 Å, c = 8.549 Å, β = 91.5 °
   Mn: 6 O at 2.15–2.21 Å
   H: 0 to 1 C at 1.10 Å, 0 to 1 N at 1.02 Å
   C: 1 H at 1.10 Å, 2 O at 1.25 Å
   N: 4 H at 1.02 Å
   O: 1 C at 1.25 Å, 1 Mn at 2.15–2.21 Å
c) P6_3, 196.0 Å³ per formula unit, energy above the lowest 0.8 kcal/mol; a = 12.601 Å, c = 8.552 Å
   Mn: 6 O at 2.17–2.19 Å
   H: 0 to 1 C at 1.10 Å, 0 to 1 N at 1.01–1.04 Å
   C: 1 H at 1.10 Å, 2 O at 1.25 Å
   N: 4 H at 1.01–1.04 Å
   O: 1 C at 1.25 Å, 1 Mn at 2.17–2.19 Å

* * *

# MnH9C4NO6 polymorphs (±14 kJ/mol)

A) P2_1/c, 205.1 Å³ per formula unit, relative energy 0.0 kJ/mol
   Mn: 6 O at 2.16–2.21 Å
   H: 0 to 1 C at 1.08 Å, 0 to 1 N at 1.03 Å
   C: 1 to 3 H at 1.08 Å, 0 to 1 N at 1.48 Å, 0 to 2 O at 1.25 Å
   N: 3 H at 1.03 Å, 1 C at 1.48 Å
   O: 1 C at 1.25 Å, 1 Mn at 2.16–2.21 Å

B) Pnma, 205.0 Å³ per formula unit, relative energy 0.7 kJ/mol
   Mn: 6 O at 2.17–2.19 Å
   H: 0 to 1 C at 1.08 Å, 0 to 1 N at 1.03 Å
   C: 1 to 3 H at 1.08 Å, 0 to 2 O at 1.25 Å, 0 to 1 N at 1.48 Å
   N: 3 H at 1.03 Å, 1 C at 1.48 Å
   O: 1 C at 1.25 Å, 1 Mn at 2.17–2.19 Å

* * *

# MnHPO5 polymorphs (±1.2 kcal/mol)

1) P-1, 87.9 Å³ per formula unit, relative energy 105.7 kcal/mol
   Mn: 6 O at 2.09–2.43 Å
   P: 1 H at 1.38 Å, 3 O at 1.51–1.54 Å
   H: 1 P at 1.38 Å
   O: 0 to 1 O at 1.20 Å, 0 to 1 P at 1.51–1.54 Å, 0 to 2 Mn at 2.09–2.43 Å

2) P2_1, 91.0 Å³ per formula unit, relative energy 40.3 kcal/mol
   Mn: 6 O at 2.03–2.47 Å
   P: 4 O at 1.50–1.65 Å
   H: 1 O at 0.99 Å
   O: 0 to 1 H at 0.99 Å, 0 to 1 O at 1.45 Å, 0 to 2 Mn at 2.03–2.47 Å, 0 to 1 P at 1.50–1.65 Å

3) P-1, 78.3 Å³ per formula unit, relative energy 0.0 kcal/mol
   Mn: 6 O at 1.86–1.90 Å
   P: 4 O at 1.53–1.56 Å
   H: 1 O at 0.98 Å
   O: 0 to 1 H at 0.98 Å, 1 to 2 Mn at 1.86–1.90 Å, 0 to 1 P at 1.53–1.56 Å

* * *

# MnI2O6 polymorphs (±1.4 kcal/mol)

1) P2_12_12_1, 132.7 Å³ per formula unit, energy above the lowest 3.9 kcal/mol
   Mn: 7 O at 2.16–2.50 Å
   I: 3 O at 1.81–1.83 Å
   O: 1 I at 1.81–1.83 Å, 1 to 2 Mn at 2.16–2.50 Å
2) P2_1, 135.3 Å³ per formula unit, energy above the lowest 0.0 kcal/mol
   Mn: 6 O at 2.14–2.18 Å
   I: 3 O at 1.81 Å
   O: 1 I at 1.81 Å, 1 Mn at 2.14–2.18 Å
3) Pbcn, 132.1 Å³ per formula unit, energy above the lowest 7.4 kcal/mol
   Mn: 6 O at 2.12–2.21 Å
   I: 3 O at 1.79–1.83 Å
   O: 1 I at 1.79–1.83 Å, 0 to 2 Mn at 2.12–2.21 Å
4) P2_1/c, 128.2 Å³ per formula unit, energy above the lowest 5.3 kcal/mol
   Mn: 7 O at 2.12–2.58 Å
   I: 3 O at 1.79–1.83 Å
   O: 1 I at 1.79–1.83 Å, 1 to 2 Mn at 2.12–2.58 Å